# CsCl with chlorides of the 3d metals (computed, ±0.07 eV)

| element | reaction | energy per formula unit of product (eV) | change in volume (%) |
| --- | --- | --- | --- |
| Mn | MnCl2 + 3 CsCl ⟶ Cs3MnCl5 | -0.40 | 11.8 |
| Co | CoCl2 + 3 CsCl ⟶ Cs3CoCl5 | -0.58 | 12.4 |
| Ni | NiCl2 + 3 CsCl ⟶ Cs3NiCl5 | -0.08 | 12.9 |
| Zn | ZnCl2 + 3 CsCl ⟶ Cs3ZnCl5 | -0.77 | 8.1 |

* * *

# CoCl2 with chlorides of the alkali metals (±0.04 eV)

- K: reaction KCl + CoCl2 = KCoCl3, reaction energy per formula unit formed 0.04 eV
- Rb: reaction RbCl + CoCl2 = RbCoCl3, reaction energy per formula unit formed -0.27 eV
- Cs: reaction CsCl + CoCl2 = CsCoCl3, reaction energy per formula unit formed -0.44 eV

* * *

# CsF with fluorides of the pnictogens (±1.7 kcal/mol)

As: reaction AsF3 + 3 CsF = Cs3AsF6; energy per formula unit of product 3 kcal/mol. Sb: reaction SbF3 + 3 CsF = Cs3SbF6; energy per formula unit of product −1 kcal/mol. Bi: reaction BiF3 + 3 CsF = Cs3BiF6; energy per formula unit of product −4 kcal/mol.

* * *

# CsF with fluorides of the 3d metals (±3 kcal/mol)

- Fe: reaction 3 FeF2 + 4 CsF → Cs4Fe3F10, reaction energy per formula unit formed -34 kcal/mol, change in volume -1.6 %
- Co: reaction 3 CoF2 + 4 CsF → Cs4Co3F10, reaction energy per formula unit formed -37 kcal/mol, change in volume -2.9 %
- Ni: reaction 3 NiF2 + 4 CsF → Cs4Ni3F10, reaction energy per formula unit formed -39 kcal/mol, change in volume -3.9 %
- Cu: reaction 3 CuF2 + 4 CsF → Cs4Cu3F10, reaction energy per formula unit formed -42 kcal/mol, change in volume -3.0 %
- Zn: reaction 3 ZnF2 + 4 CsF → Cs4Zn3F10, reaction energy per formula unit formed -38 kcal/mol, change in volume -3.5 %